Crystal structure (calculated, ±0.03 eV per atom)

Li2MnTi3O8
Space group R3 (No. 146), 42 atoms in the conventional cell
Cell: a = 5.943 Å, c = 14.559 Å
Li ×3 at 0.3333 0.6667 0.7868; neighbours 4 O at 1.98–2.06 Å
Li ×3 at 0.6667 0.3333 0.8351; neighbours 6 O at 2.05–2.13 Å
Ti ×9 at 0.5241 0.9948 0.0015; neighbours 6 O at 1.82–2.09 Å
Mn ×3 at 0.6667 0.3333 0.2134; neighbours 4 O at 2.00–2.05 Å
O ×3 at 0.3333 0.6667 0.9282; neighbours 3 Ti at 2.00 Å, 1 Li at 2.06 Å
O ×3 at 0.6667 0.3333 0.0725; neighbours 3 Ti at 2.03 Å, 1 Mn at 2.05 Å
O ×9 at 0.1811 0.8224 0.0708; neighbours 2 Ti at 1.82–2.03 Å, 2 Li at 1.98–2.13 Å
O ×9 at 0.8175 0.6344 0.9276; neighbours 2 Ti at 1.87–2.09 Å, 1 Mn at 2.00 Å, 1 Li at 2.05 Å
Volume 148.4 Å³ per formula unit, formation energy -41.01 eV per formula unit
Same arrangement of atoms: Li2MnV3O8, Li2NiTi3O8, Li2CoTi3O8